## Relaxed crystal structures (calculated, ±0.05 eV per atom)

### NiH8Cl2O4
Space group P1 (No. 1), 60 atoms in the conventional cell
Cell: a = 5.914 Å, b = 9.197 Å, c = 10.833 Å, α = 89.86 °, β = 80.04 °, γ = 89.96 °
Ni ×1 at 0.5158 0.6715 0.7319; neighbours 4 O at 2.05–2.08 Å, 2 Cl at 2.36–2.38 Å
Ni ×1 at 0.9891 0.1679 0.7639; neighbours 4 O at 2.03–2.08 Å, 2 Cl at 2.37–2.41 Å
Ni ×1 at 0.4905 0.3334 0.2619; neighbours 4 O at 2.03–2.08 Å, 2 Cl at 2.37–2.40 Å
Ni ×1 at 0.0159 0.8282 0.2339; neighbours 4 O at 2.06–2.09 Å, 2 Cl at 2.36–2.37 Å
H ×1 at 0.8984 0.6993 0.5721; neighbours 1 O at 0.98 Å
H ×1 at 0.6090 0.1990 0.9220; neighbours 1 O at 0.98 Å
H ×1 at 0.1120 0.3016 0.4203; neighbours 1 O at 0.98 Å
H ×1 at 0.3973 0.8026 0.0740; neighbours 1 O at 0.98 Å
H ×1 at 0.9660 0.6914 0.7046; neighbours 1 O at 0.98 Å
H ×1 at 0.5366 0.1860 0.7912; neighbours 1 O at 0.98 Å
H ×1 at 0.0363 0.3155 0.2903; neighbours 1 O at 0.98 Å
H ×1 at 0.4692 0.8093 0.2056; neighbours 1 O at 0.98 Å
H ×1 at 0.1252 0.6691 0.8820; neighbours 1 O at 0.98 Å
H ×1 at 0.3790 0.1423 0.6115; neighbours 1 O at 0.98 Å
H ×1 at 0.8788 0.3556 0.1097; neighbours 1 O at 0.98 Å
H ×1 at 0.6267 0.8299 0.3834; neighbours 1 O at 0.98 Å
H ×1 at 0.1406 0.5190 0.8201; neighbours 1 O at 0.98 Å
H ×1 at 0.3517 0.0100 0.6997; neighbours 1 O at 0.98 Å
H ×1 at 0.8502 0.4909 0.1938; neighbours 1 O at 0.98 Å
H ×1 at 0.6468 0.9814 0.3234; neighbours 1 O at 0.98 Å
H ×1 at 0.6766 0.4301 0.6125; neighbours 1 O at 0.97 Å
H ×1 at 0.8138 0.9359 0.8800; neighbours 1 O at 0.98 Å
H ×1 at 0.3160 0.5642 0.3790; neighbours 1 O at 0.98 Å
H ×1 at 0.1739 0.0712 0.1140; neighbours 1 O at 0.97 Å
H ×1 at 0.4066 0.4290 0.6196; neighbours 1 O at 0.97 Å
H ×1 at 0.0281 0.9726 0.9401; neighbours 1 O at 0.97 Å
H ×1 at 0.5330 0.5275 0.4368; neighbours 1 O at 0.97 Å
H ×1 at 0.9037 0.0709 0.1220; neighbours 1 O at 0.97 Å
H ×1 at 0.6707 0.5688 0.9370; neighbours 1 O at 0.97 Å
H ×1 at 0.8166 0.0696 0.5610; neighbours 1 O at 0.97 Å
H ×1 at 0.3025 0.4297 0.0655; neighbours 1 O at 0.97 Å
H ×1 at 0.1929 0.9249 0.4322; neighbours 1 O at 0.97 Å
H ×1 at 0.6437 0.4321 0.8532; neighbours 1 O at 0.97 Å
H ×1 at 0.8630 0.9331 0.6418; neighbours 1 O at 0.97 Å
H ×1 at 0.3606 0.5666 0.1415; neighbours 1 O at 0.97 Å
H ×1 at 0.1538 0.0641 0.3534; neighbours 1 O at 0.97 Å
Cl ×1 at 0.4797 0.8616 0.8799; neighbours 1 Ni at 2.36 Å
Cl ×1 at 0.0374 0.3628 0.6181; neighbours 1 Ni at 2.37 Å
Cl ×1 at 0.5355 0.1365 0.1188; neighbours 1 Ni at 2.37 Å
Cl ×1 at 0.9811 0.6357 0.3799; neighbours 1 Ni at 2.36 Å
Cl ×1 at 0.4031 0.8123 0.5682; neighbours 1 Ni at 2.38 Å
Cl ×1 at 0.0979 0.3092 0.9307; neighbours 1 Ni at 2.41 Å
Cl ×1 at 0.5958 0.1902 0.4290; neighbours 1 Ni at 2.40 Å
Cl ×1 at 0.9060 0.6884 0.0701; neighbours 1 Ni at 2.37 Å
O ×1 at 0.8498 0.7298 0.6591; neighbours 2 H at 0.98 Å, 1 Ni at 2.07 Å
O ×1 at 0.6531 0.2285 0.8344; neighbours 2 H at 0.98 Å, 1 Ni at 2.08 Å
O ×1 at 0.1551 0.2737 0.3323; neighbours 2 H at 0.98 Å, 1 Ni at 2.07 Å
O ×1 at 0.3506 0.7723 0.1613; neighbours 2 H at 0.98 Å, 1 Ni at 2.06 Å
O ×1 at 0.1740 0.6214 0.8013; neighbours 2 H at 0.98 Å, 1 Ni at 2.08 Å
O ×1 at 0.3314 0.1153 0.6994; neighbours 2 H at 0.98 Å, 1 Ni at 2.08 Å
O ×1 at 0.8323 0.3852 0.1970; neighbours 2 H at 0.98 Å, 1 Ni at 2.08 Å
O ×1 at 0.6736 0.8788 0.3028; neighbours 2 H at 0.98 Å, 1 Ni at 2.09 Å
O ×1 at 0.5412 0.4911 0.6143; neighbours 2 H at 0.97 Å, 1 Ni at 2.08 Å
O ×1 at 0.9672 0.9786 0.8627; neighbours 2 H at 0.97 Å, 1 Ni at 2.03 Å
O ×1 at 0.4701 0.5225 0.3599; neighbours 2 H at 0.97 Å, 1 Ni at 2.03 Å
O ×1 at 0.0391 0.0095 0.1170; neighbours 2 H at 0.97 Å, 1 Ni at 2.08 Å
O ×1 at 0.6382 0.5377 0.8568; neighbours 2 H at 0.97 Å, 1 Ni at 2.05 Å
O ×1 at 0.8842 0.0377 0.6314; neighbours 2 H at 0.97 Å, 1 Ni at 2.05 Å
O ×1 at 0.3973 0.4646 0.1237; neighbours 2 H at 0.97 Å, 1 Ni at 2.07 Å
O ×1 at 0.1155 0.9620 0.3668; neighbours 2 H at 0.97 Å, 1 Ni at 2.06 Å
Volume 145.1 Å³ per formula unit, formation energy -16.92 eV per formula unit

---

### Gd8Zr7O26
Space group C2/m (No. 12), 82 atoms in the conventional cell
Cell: a = 12.850 Å, b = 7.493 Å, c = 12.879 Å, β = 111.85 °
Gd ×2 at 0.0000 0.0000 0.5000; neighbours 8 O at 2.32–2.53 Å
Gd ×4 at 0.2500 0.2500 0.5000; neighbours 6 O at 2.26–2.36 Å
Gd ×4 at 0.7600 0.0000 0.2524; neighbours 8 O at 2.22–2.68 Å
Gd ×4 at 0.7500 0.2500 0.0000; neighbours 8 O at 2.28–2.56 Å
Gd ×2 at 0.0000 0.5000 0.0000; neighbours 8 O at 2.27–2.60 Å
Zr ×4 at 0.7579 0.5000 0.2377; neighbours 5 O at 1.94–2.06 Å
Zr ×2 at 0.0000 0.0000 0.0000; neighbours 6 O at 2.08 Å
Zr ×8 at 0.0145 0.2511 0.2658; neighbours 6 O at 1.96–2.19 Å
O ×4 at 0.3057 0.5000 0.4361; neighbours 4 Gd at 2.22–2.32 Å
O ×4 at 0.0599 0.5000 0.2167; neighbours 2 Zr at 2.12 Å, 2 Gd at 2.44–2.60 Å
O ×8 at 0.0615 0.7211 0.4284; neighbours 1 Zr at 1.96 Å, 2 Gd at 2.26–2.53 Å
O ×4 at 0.8101 0.5000 0.9386; neighbours 4 Gd at 2.27 Å
O ×8 at 0.8390 0.7132 0.2077; neighbours 2 Zr at 2.02–2.11 Å, 2 Gd at 2.50–2.53 Å
O ×4 at 0.5414 0.5000 0.7031; neighbours 2 Zr at 2.10 Å, 2 Gd at 2.40–2.47 Å
O ×4 at 0.6747 0.5000 0.0771; neighbours 2 Zr at 1.94–2.09 Å, 2 Gd at 2.48 Å
O ×8 at 0.1876 0.1908 0.3060; neighbours 2 Zr at 2.06–2.13 Å, 2 Gd at 2.36–2.68 Å
O ×8 at 0.0370 0.2117 0.9149; neighbours 2 Zr at 2.08–2.19 Å, 2 Gd at 2.55 Å
Volume 575.5 Å³ per formula unit, formation energy -151.50 eV per formula unit

---

### Er6FeBi2
Space group P-62m (No. 189), 9 atoms in the conventional cell
Cell: a = 8.138 Å, c = 4.120 Å
Er ×3 at 0.2336 0.0000 0.5000; neighbours 2 Fe at 2.80 Å, 2 Bi at 3.20 Å, 10 Er at 3.29–4.12 Å
Er ×3 at 0.6075 0.0000 0.0000; neighbours 1 Fe at 3.19 Å, 4 Bi at 3.24 Å, 12 Er at 3.46–4.34 Å
Fe ×1 at 0.0000 0.0000 0.0000; neighbours 9 Er at 2.80–3.19 Å
Bi ×2 at 0.3333 0.6667 0.5000; neighbours 9 Er at 3.20–3.24 Å
Volume 236.3 Å³ per formula unit, formation energy -4.77 eV per formula unit
Same arrangement of atoms: Ho6CoBi2, Dy6FeBi2, Ho6FeSb2, Lu6MnBi2

---

### Li9Co5Mn2O16
Space group P1 (No. 1), 32 atoms in the conventional cell
Cell: a = 5.695 Å, b = 6.332 Å, c = 7.432 Å, α = 89.95 °, β = 79.28 °, γ = 75.96 °
Li ×1 at 0.1210 0.3699 0.1350; neighbours 6 O at 2.03–2.14 Å
Li ×1 at 0.7500 0.7585 0.2632; neighbours 6 O at 2.00–2.19 Å
Li ×1 at 0.9956 0.4936 0.4986; neighbours 6 O at 2.01–2.14 Å
Li ×1 at 0.6351 0.8854 0.6132; neighbours 6 O at 2.01–2.18 Å
Li ×1 at 0.8768 0.6250 0.8659; neighbours 6 O at 2.05–2.12 Å
Li ×1 at 0.4995 0.9984 0.9972; neighbours 6 O at 1.99–2.09 Å
Li ×1 at 0.3651 0.1239 0.3875; neighbours 6 O at 2.02–2.21 Å
Li ×1 at 0.2550 0.2517 0.7399; neighbours 6 O at 1.94–2.15 Å
Li ×1 at 0.8755 0.1231 0.3837; neighbours 6 O at 1.96–2.09 Å
Mn ×1 at 0.0029 0.9991 0.0026; neighbours 6 O at 1.85–1.95 Å, 1 Mn at 2.82 Å
Mn ×1 at 0.6259 0.3753 0.1294; neighbours 6 O at 1.85–1.94 Å, 1 Mn at 2.82 Å
Co ×1 at 0.2476 0.7512 0.2510; neighbours 6 O at 1.88–1.96 Å
Co ×1 at 0.5007 0.4980 0.5003; neighbours 6 O at 1.89–1.94 Å
Co ×1 at 0.1241 0.8762 0.6220; neighbours 6 O at 1.89–1.94 Å
Co ×1 at 0.7504 0.2492 0.7473; neighbours 6 O at 1.88–1.98 Å
Co ×1 at 0.3751 0.6246 0.8734; neighbours 6 O at 1.89–1.93 Å
O ×1 at 0.9225 0.3013 0.9448; neighbours 2 Mn at 1.92 Å, 1 Co at 1.98 Å, 3 Li at 2.07–2.15 Å
O ×1 at 0.5473 0.6721 0.0622; neighbours 1 Mn at 1.91 Å, 2 Co at 1.92–1.96 Å, 3 Li at 2.09–2.19 Å
O ×1 at 0.7878 0.4406 0.3073; neighbours 1 Mn at 1.85 Å, 1 Co at 1.92 Å, 4 Li at 2.00–2.09 Å
O ×1 at 0.4166 0.8008 0.4384; neighbours 3 Co at 1.90–1.94 Å, 3 Li at 2.04–2.11 Å
O ×1 at 0.6663 0.5486 0.6906; neighbours 3 Co at 1.90 Å, 3 Li at 2.06–2.18 Å
O ×1 at 0.2946 0.9252 0.8155; neighbours 2 Co at 1.91–1.94 Å, 1 Mn at 1.92 Å, 3 Li at 2.06–2.18 Å
O ×1 at 0.1820 0.0445 0.1765; neighbours 1 Mn at 1.85 Å, 1 Co at 1.91 Å, 4 Li at 1.99–2.16 Å
O ×1 at 0.0497 0.1783 0.5761; neighbours 2 Co at 1.88–1.90 Å, 4 Li at 1.96–2.04 Å
O ×1 at 0.3320 0.4462 0.3084; neighbours 1 Mn at 1.89 Å, 2 Co at 1.93 Å, 3 Li at 2.05–2.11 Å
O ×1 at 0.9638 0.8071 0.4369; neighbours 2 Co at 1.88 Å, 4 Li at 2.00–2.03 Å
O ×1 at 0.2077 0.5760 0.6857; neighbours 3 Co at 1.89–1.93 Å, 3 Li at 2.05–2.14 Å
O ×1 at 0.8317 0.9478 0.8098; neighbours 2 Co at 1.92 Å, 1 Mn at 1.95 Å, 3 Li at 2.05–2.09 Å
O ×1 at 0.0778 0.7015 0.0586; neighbours 1 Mn at 1.89 Å, 2 Co at 1.93 Å, 3 Li at 2.12–2.14 Å
O ×1 at 0.6992 0.0735 0.1708; neighbours 2 Mn at 1.89 Å, 4 Li at 2.00–2.21 Å
O ×1 at 0.5681 0.2057 0.5702; neighbours 2 Co at 1.88 Å, 4 Li at 1.94–2.08 Å
O ×1 at 0.4526 0.3276 0.9378; neighbours 2 Co at 1.91–1.96 Å, 1 Mn at 1.94 Å, 3 Li at 2.09–2.13 Å
Volume 255.2 Å³ per formula unit, formation energy -61.03 eV per formula unit

---

### CsCu5S3
Space group Pmma (No. 51), 18 atoms in the conventional cell
Cell: a = 9.585 Å, b = 3.914 Å, c = 8.828 Å
Cs ×2 at 0.7500 0.0000 0.0595; neighbours 9 S at 3.53–3.79 Å
Cu ×2 at 0.7500 0.5000 0.7186; neighbours 2 S at 2.21 Å
Cu ×4 at 0.3856 0.5000 0.5769; neighbours 3 S at 2.27–2.37 Å
Cu ×4 at 0.5771 0.0000 0.6447; neighbours 3 S at 2.33–2.35 Å
S ×4 at 0.0272 0.5000 0.2176; neighbours 4 Cu at 2.21–2.35 Å, 4 Cs at 3.58–3.79 Å
S ×2 at 0.7500 0.0000 0.4598; neighbours 6 Cu at 2.33–2.37 Å, 1 Cs at 3.53 Å
Volume 165.6 Å³ per formula unit, formation energy -4.92 eV per formula unit

---

### CoNd2Te2S2O14
Space group P-1 (No. 2), 21 atoms in the conventional cell
Cell: a = 5.307 Å, b = 7.933 Å, c = 8.169 Å, α = 63.80 °, β = 72.87 °, γ = 85.62 °
Nd ×2 at 0.9181 0.7494 0.9849; neighbours 8 O at 2.34–2.57 Å
Co ×1 at 0.0000 0.0000 0.5000; neighbours 6 O at 2.04–2.10 Å
Te ×2 at 0.4867 0.7330 0.6547; neighbours 3 O at 1.87–1.89 Å
S ×2 at 0.2325 0.7515 0.2577; neighbours 4 O at 1.46–1.50 Å
O ×2 at 0.1039 0.5908 0.2634; neighbours 1 S at 1.47 Å, 1 Nd at 2.52 Å
O ×2 at 0.1204 0.7735 0.4330; neighbours 1 S at 1.46 Å, 1 Co at 2.10 Å
O ×2 at 0.5171 0.7300 0.2274; neighbours 1 S at 1.47 Å, 1 Nd at 2.40 Å
O ×2 at 0.1821 0.9192 0.0919; neighbours 1 S at 1.50 Å, 2 Nd at 2.47–2.57 Å
O ×2 at 0.2591 0.5641 0.8883; neighbours 1 Te at 1.88 Å, 2 Nd at 2.38–2.41 Å
O ×2 at 0.7211 0.8093 0.7443; neighbours 1 Te at 1.87 Å, 1 Co at 2.10 Å, 1 Nd at 2.34 Å
O ×2 at 0.2558 0.9250 0.6611; neighbours 1 Te at 1.89 Å, 1 Co at 2.04 Å, 1 Nd at 2.55 Å
Volume 294.3 Å³ per formula unit, formation energy -44.43 eV per formula unit